# Relaxed crystal structures (computed, ±5 kJ/mol per atom)

### TiO2
Space group Pnma (No. 62), 12 atoms in the conventional cell
Cell: a = 5.619 Å, b = 3.669 Å, c = 8.575 Å
Ti ×4 at 0.9079 0.2500 0.8706; neighbours 5 O at 1.74–1.99 Å
O ×4 at 0.8916 0.7500 0.9383; neighbours 3 Ti at 1.93–1.99 Å
O ×4 at 0.0954 0.2500 0.7090; neighbours 2 Ti at 1.74–1.88 Å
Volume 44.2 Å³ per formula unit, formation energy -919 kJ/mol

---

### ZrCr2
Space group P6_3/mmc (No. 194), 12 atoms in the conventional cell
Cell: a = 5.088 Å, c = 8.260 Å
Zr ×4 at 0.3333 0.6667 0.0612; neighbours 12 Cr at 2.95–2.98 Å, 4 Zr at 3.11 Å
Cr ×2 at 0.0000 0.0000 0.0000; neighbours 6 Cr at 2.54 Å, 6 Zr at 2.98 Å
Cr ×6 at 0.8314 0.6627 0.2500; neighbours 6 Cr at 2.51–2.57 Å, 6 Zr at 2.95–2.98 Å
Volume 46.3 Å³ per formula unit, formation energy -16 kJ/mol

---

### CrNbN2
Space group P4/nmm (No. 129), 8 atoms in the conventional cell, origin choice 2
Cell: a = 3.020 Å, c = 9.252 Å
Nb ×2 at 0.7500 0.7500 0.6649; neighbours 8 N at 2.15–2.24 Å
Cr ×2 at 0.7500 0.7500 0.0605; neighbours 1 N at 1.88 Å, 4 Cr at 2.41 Å
N ×2 at 0.7500 0.7500 0.2632; neighbours 1 Cr at 1.88 Å, 4 Nb at 2.24 Å
N ×2 at 0.7500 0.2500 0.5000; neighbours 4 Nb at 2.15 Å
Volume 42.2 Å³ per formula unit, formation energy -66 kJ/mol

* * *

# Relaxed crystal structures (±0.05 eV/atom)

### K3As2O11
Space group P1 (No. 1), 64 atoms in the conventional cell
Cell: a = 9.142 Å, b = 10.780 Å, c = 12.277 Å, α = 90.02 °, β = 90.06 °, γ = 90.05 °
K: neighbours 7 to 8 O at 2.60–3.54 Å
As: neighbours 4 O at 1.63–1.85 Å
O: neighbours 0 to 2 As at 1.63–1.85 Å, 1 to 3 K at 2.60–3.54 Å, 0 to 1 O at 1.20 Å
Volume 302.5 Å³ per formula unit, formation energy −1.206 eV/atom

### Fe2B
Space group I4/mcm (No. 140), 12 atoms in the conventional cell
Cell: a = 5.066 Å, c = 4.238 Å
Fe ×8 at 0.6668 0.1668 0.0000
B ×4 at 0.0000 0.0000 0.7500
Volume 27.2 Å³ per formula unit, formation energy −0.226 eV/atom
Same arrangement of atoms: Co2B, Cr2B, Ta2B, Mo2B

### Os5Pt2H6C17O17
Space group P2_1/c (No. 14), 188 atoms in the conventional cell
Cell: a = 9.506 Å, b = 16.008 Å, c = 20.982 Å, β = 115.76 °
H ×4 at 0.8414 0.4053 0.4122
H ×4 at 0.8874 0.5525 0.3739
H ×4 at 0.1031 0.4450 0.4277
H ×4 at 0.0177 0.3788 0.2422
H ×4 at 0.7200 0.3346 0.2272
H ×4 at 0.8389 0.2821 0.1415
Os ×4 at 0.9833 0.3543 0.3904
Os ×4 at 0.7367 0.4746 0.3398
Os ×4 at 0.0482 0.5182 0.3566
Os ×4 at 0.9616 0.3705 0.1496
Os ×4 at 0.6531 0.3182 0.1344
Pt ×4 at 0.8604 0.4116 0.2562
Pt ×4 at 0.7156 0.4764 0.1097
C ×4 at 0.8150 0.5693 0.0886
C ×4 at 0.5091 0.5177 0.0862
C ×4 at 0.0739 0.3183 0.4864
C ×4 at 0.1444 0.3023 0.3722
C ×4 at 0.8498 0.2577 0.3584
C ×4 at 0.6692 0.5218 0.4060
C ×4 at 0.6212 0.5533 0.2664
C ×4 at 0.5764 0.3916 0.3038
C ×4 at 0.2260 0.4807 0.3451
C ×4 at 0.9966 0.5966 0.2808
C ×4 at 0.1618 0.5962 0.4309
C ×4 at 0.9170 0.3594 0.0513
C ×4 at 0.1193 0.2851 0.1803
C ×4 at 0.1066 0.4596 0.1659
C ×4 at 0.4524 0.3481 0.1263
C ×4 at 0.5739 0.3002 0.0339
C ×4 at 0.6379 0.2053 0.1612
O ×4 at 0.8673 0.6234 0.0705
O ×4 at 0.3859 0.5408 0.0723
O ×4 at 0.1307 0.2980 0.5444
O ×4 at 0.2393 0.2730 0.3602
O ×4 at 0.7687 0.2017 0.3381
O ×4 at 0.6290 0.5489 0.4459
O ×4 at 0.5530 0.6004 0.2233
O ×4 at 0.4838 0.3405 0.2825
O ×4 at 0.3325 0.4558 0.3395
O ×4 at 0.9728 0.6425 0.2356
O ×4 at 0.2301 0.6431 0.4747
O ×4 at 0.8954 0.3513 0.9937
O ×4 at 0.2119 0.2338 0.1973
O ×4 at 0.1940 0.5130 0.1769
O ×4 at 0.3298 0.3661 0.1191
O ×4 at 0.5252 0.2893 0.9743
O ×4 at 0.6276 0.1386 0.1783
Volume 718.9 Å³ per formula unit, formation energy −0.581 eV/atom

### NaSbNO4F3
Space group Pbca (No. 61), 80 atoms in the conventional cell
Cell: a = 6.134 Å, b = 16.496 Å, c = 11.475 Å
Na ×8 at 0.7707 0.4897 0.8953
Sb ×8 at 0.1659 0.6387 0.3923
N ×8 at 0.7357 0.7354 0.3653
O ×8 at 0.1763 0.9097 0.2764
O ×8 at 0.8552 0.7746 0.4322
O ×8 at 0.7923 0.6619 0.3407
O ×8 at 0.5700 0.7629 0.3213
F ×8 at 0.0685 0.5467 0.2972
F ×8 at 0.0072 0.5860 0.5170
F ×8 at 0.3994 0.5635 0.4444
Volume 145.1 Å³ per formula unit, formation energy −1.202 eV/atom